Relaxed crystal structures (computed, ±1.5 kcal/mol per atom)

Li4FeW2SbO12
Space group P1 (No. 1), 20 atoms in the conventional cell
Cell: a = 5.054 Å, b = 5.353 Å, c = 7.369 Å, α = 85.57 °, β = 89.99 °, γ = 89.85 °
Li ×1 at 0.0006 0.5740 0.3088
Li ×1 at 0.4976 0.0909 0.7739
Li ×1 at 0.9987 0.5397 0.7596
Li ×1 at 0.5027 0.0781 0.2987
Fe ×1 at 0.4981 0.5170 0.5059
Sb ×1 at 0.0031 0.0056 0.0036
W ×1 at 0.9968 0.0047 0.5034
W ×1 at 0.5056 0.5082 0.0025
O ×1 at 0.7035 0.8065 0.4292
O ×1 at 0.8719 0.9817 0.7510
O ×1 at 0.6780 0.1771 0.0611
O ×1 at 0.8068 0.2890 0.4328
O ×1 at 0.1980 0.3026 0.9197
O ×1 at 0.6206 0.4760 0.7584
O ×1 at 0.3740 0.4813 0.2324
O ×1 at 0.8175 0.6756 0.0592
O ×1 at 0.1723 0.6823 0.5477
O ×1 at 0.3127 0.8005 0.9266
O ×1 at 0.1370 0.9800 0.2479
O ×1 at 0.3043 0.1716 0.5488
Volume 198.8 Å³ per formula unit, formation energy -984 kcal/mol

DyThCN
Space group P4/mmm (No. 123), 4 atoms in the conventional cell
Cell: a = 3.648 Å, c = 5.058 Å
Dy ×1 at 0.0000 0.0000 0.5000
Th ×1 at 0.5000 0.5000 0.0000
C ×1 at 0.0000 0.0000 0.0000
N ×1 at 0.5000 0.5000 0.5000
Volume 67.3 Å³ per formula unit, formation energy -102 kcal/mol

* * *

MgW2Sb4O12 polymorphs (±3 kcal/mol)

A) P1, 278.0 Å³ per formula unit, relative energy 10.8 kcal/mol; a = 4.995 Å, b = 5.582 Å, c = 10.051 Å, α = 85.3 °, β = 84.6 °, γ = 89.4 °
   Mg: 3 O at 1.95–2.03 Å
   Sb: 3 to 4 O at 1.90–2.25 Å
   W: 6 O at 1.86–2.12 Å
   O: 0 to 2 W at 1.86–2.12 Å, 0 to 1 Mg at 1.95–2.03 Å, 0 to 3 Sb at 1.90–2.25 Å
B) P1, 272.0 Å³ per formula unit, relative energy 0.0 kcal/mol; a = 5.193 Å, b = 5.546 Å, c = 9.481 Å, α = 85.2 °, β = 88.2 °, γ = 89.8 °
   Mg: 5 O at 1.95–2.23 Å
   Sb: 3 to 4 O at 1.92–2.30 Å
   W: 6 O at 1.91–2.01 Å
   O: 0 to 2 W at 1.91–2.01 Å, 0 to 1 Mg at 1.95–2.23 Å, 0 to 3 Sb at 1.92–2.30 Å

* * *

Mg6WSb polymorphs (±1.2 kcal/mol)

1) Amm2, 160.3 Å³ per formula unit, relative energy 0.0 kcal/mol; a = 5.009 Å, b = 6.152 Å, c = 10.403 Å
   Mg (0.000, 0.244, 0.081): 2 W at 2.99–3.05 Å, 8 Mg at 3.01–3.15 Å, 2 Sb at 3.11 Å
   Mg (0.000, 0.500, 0.835): 10 Mg at 3.01–3.09 Å, 2 W at 3.08 Å
   Mg (0.500, 0.237, 0.915): 2 Sb at 2.91–3.14 Å, 8 Mg at 2.92–3.23 Å, 2 W at 3.02 Å
   Mg (0.500, 0.500, 0.668): 10 Mg at 3.01–3.06 Å, 2 Sb at 3.08 Å
   Sb (0.500, 0.500, 0.173): 10 Mg at 2.91–3.14 Å, 2 W at 3.00 Å
   W (0.000, 0.500, 0.332): 10 Mg at 2.99–3.08 Å, 2 Sb at 3.00 Å
2) Amm2, 161.3 Å³ per formula unit, relative energy 10.8 kcal/mol; a = 5.107 Å, b = 5.901 Å, c = 10.708 Å
   Mg (0.000, 0.248, 0.419): 8 Mg at 2.93–3.11 Å, 2 Sb at 3.04–3.07 Å, 2 W at 3.05 Å
   Mg (0.500, 0.762, 0.083): 8 Mg at 2.81–3.19 Å, 2 W at 3.05 Å, 2 Sb at 3.13 Å
   Mg (0.500, 0.000, 0.323): 10 Mg at 2.93–3.19 Å, 2 W at 3.05 Å
   Mg (0.500, 0.500, 0.335): 10 Mg at 2.95–3.10 Å, 2 Sb at 3.10 Å
   Sb (0.000, 0.500, 0.171): 2 W at 2.95 Å, 10 Mg at 3.04–3.13 Å
   W (0.000, 0.000, 0.167): 2 Sb at 2.95 Å, 10 Mg at 3.05 Å

* * *

W2SbO8 polymorphs (±1.7 kcal/mol)

A) P-1, 147.2 Å³ per formula unit, energy above the lowest 33.2 kcal/mol; a = 4.947 Å, b = 5.494 Å, c = 6.028 Å, α = 111.1 °, β = 90.6 °, γ = 104.4 °
   Sb: 6 O at 2.07–2.12 Å
   W: 6 O at 1.69–2.47 Å
   O: 1 to 2 W at 1.69–2.47 Å, 0 to 1 Sb at 2.07–2.12 Å

B) P2, 138.3 Å³ per formula unit, energy above the lowest 0.0 kcal/mol; a = 4.941 Å, b = 5.758 Å, c = 9.728 Å, β = 91.8 °
   Sb: 6 O at 1.96–2.45 Å
   W: 6 O at 1.77–2.24 Å
   O: 1 to 2 W at 1.77–2.24 Å, 0 to 1 Sb at 1.96–2.45 Å

* * *

Zn2WSbO6 polymorphs (±6 kJ/mol)

a) Pc, 114.1 Å³ per formula unit, energy above the lowest 0.0 kJ/mol; a = 5.264 Å, b = 5.599 Å, c = 9.365 Å, β = 124.2 °
   Zn: 5 to 6 O at 2.01–2.30 Å
   Sb: 3 O at 2.01–2.07 Å
   W: 6 O at 1.85–2.17 Å
   O: 1 W at 1.85–2.17 Å, 1 to 2 Zn at 2.01–2.30 Å, 0 to 1 Sb at 2.01–2.07 Å

b) P2_1, 119.3 Å³ per formula unit, energy above the lowest 43.4 kJ/mol; a = 5.486 Å, b = 7.611 Å, c = 5.792 Å, β = 99.5 °
   Zn: 5 O at 1.98–2.24 Å
   Sb: 3 O at 1.98–2.05 Å
   W: 6 O at 1.81–2.44 Å
   O: 0 to 2 W at 1.81–2.44 Å, 0 to 1 Sb at 1.98–2.05 Å, 1 to 2 Zn at 1.98–2.24 Å

c) P1, 154.4 Å³ per formula unit, energy above the lowest 87.4 kJ/mol; a = 5.060 Å, b = 5.436 Å, c = 6.021 Å, α = 95.0 °, β = 100.3 °, γ = 106.6 °
   Zn: 3 to 5 O at 1.85–2.31 Å
   Sb: 2 O at 1.95–1.98 Å
   W: 6 O at 1.76–2.20 Å
   O: 1 W at 1.76–2.20 Å, 1 to 2 Zn at 1.85–2.31 Å, 0 to 1 Sb at 1.95–1.98 Å

* * *

Relaxed crystal structure (±0.03 eV/atom)

Mg2WSbO6
Space group P1 (No. 1), 10 atoms in the conventional cell
Cell: a = 5.261 Å, b = 5.272 Å, c = 5.444 Å, α = 72.49 °, β = 72.67 °, γ = 83.41 °
Mg ×1 at 0.3833 0.9982 0.2696
Mg ×1 at 0.9033 0.4885 0.2774
Sb ×1 at 0.5341 0.5586 0.8811
W ×1 at 0.9889 0.0673 0.9383
O ×1 at 0.1374 0.7956 0.1939
O ×1 at 0.6674 0.2789 0.1667
O ×1 at 0.7017 0.8057 0.0815
O ×1 at 0.1945 0.0093 0.6390
O ×1 at 0.8041 0.3568 0.6673
O ×1 at 0.1990 0.3048 0.0395
Volume 137.4 Å³ per formula unit, formation energy -2.249 eV/atom

* * *

Ca2WSbO6 polymorphs (±7 meV/atom)

a) Fm-3m, 140.8 Å³ per formula unit, relative energy 325 meV/atom
   Ca: 12 O at 2.92 Å
   Sb: 6 O at 2.18 Å
   W: 6 O at 1.95 Å
   O: 1 W at 1.95 Å, 1 Sb at 2.18 Å, 4 Ca at 2.92 Å
b) Pc, 136.9 Å³ per formula unit, relative energy 0 meV/atom
   Ca: 6 O at 2.27–2.54 Å
   Sb: 3 O at 1.99–2.02 Å
   W: 6 O at 1.82–2.21 Å
   O: 0 to 1 Sb at 1.99–2.02 Å, 1 W at 1.82–2.21 Å, 2 Ca at 2.27–2.54 Å
c) Pm, 132.2 Å³ per formula unit, relative energy 23 meV/atom
   Ca: 6 to 8 O at 2.26–3.14 Å
   Sb: 4 O at 1.99–2.17 Å
   W: 6 O at 1.78–2.21 Å
   O: 0 to 2 Sb at 1.99–2.17 Å, 0 to 2 W at 1.78–2.21 Å, 2 to 3 Ca at 2.26–3.14 Å
d) P1, 150.9 Å³ per formula unit, relative energy 55 meV/atom
   Ca: 6 O at 2.27–2.50 Å
   Sb: 3 O at 1.99–2.01 Å
   W: 6 O at 1.80–2.23 Å
   O: 0 to 1 Sb at 1.99–2.01 Å, 1 W at 1.80–2.23 Å, 2 Ca at 2.27–2.50 Å

* * *

LiWSbO6 polymorphs (±6 kJ/mol)

1) P4_1, 133.2 Å³ per formula unit, relative energy 97.7 kJ/mol
   Li: 3 O at 1.93–2.45 Å
   Sb: 6 O at 1.92–2.04 Å
   W: 6 O at 1.79–2.10 Å
   O: 0 to 2 Sb at 1.92–2.04 Å, 0 to 2 W at 1.79–2.10 Å, 0 to 1 Li at 1.93–2.45 Å
2) Pbcn, 99.9 Å³ per formula unit, relative energy 0.0 kJ/mol
   Li: 6 O at 2.11–2.18 Å
   Sb: 6 O at 1.96–1.99 Å
   W: 6 O at 1.73–2.30 Å
   O: 1 W at 1.73–2.30 Å, 0 to 2 Sb at 1.96–1.99 Å, 0 to 2 Li at 2.11–2.18 Å
3) C2, 134.1 Å³ per formula unit, relative energy 88.1 kJ/mol
   Li: 2 O at 1.92–1.96 Å
   Sb: 6 O at 1.94–1.98 Å
   W: 6 O at 1.75–2.24 Å
   O: 0 to 1 Li at 1.92–1.96 Å, 0 to 2 Sb at 1.94–1.98 Å, 0 to 2 W at 1.75–2.24 Å